Relaxed crystal structures (calculated, from a machine-learned potential, ±0.05 eV/atom)

YFeNi4
Space group P-6m2 (No. 187), 6 atoms in the conventional cell
Cell: a = 4.941 Å, c = 3.914 Å
Y ×1 at 0.0000 0.0000 0.5000; neighbours 15 Ni at 2.85–3.15 Å, 3 Fe at 2.85 Å, 2 Y at 3.91 Å
Fe ×1 at 0.3333 0.6667 0.5000; neighbours 9 Ni at 2.43–2.85 Å, 3 Y at 2.85 Å
Ni ×1 at 0.6667 0.3333 0.5000; neighbours 6 Ni at 2.42 Å, 3 Fe at 2.85 Å, 3 Y at 2.85 Å
Ni ×3 at 0.9983 0.4992 0.0000; neighbours 6 Ni at 2.42–2.48 Å, 2 Fe at 2.43 Å, 4 Y at 3.15 Å
Volume 82.8 Å³ per formula unit, formation energy -0.233 eV/atom
Same arrangement of atoms: ErCu4Al, TmNi4Al, CePt4Cu, TbCu4Al

V3P6O20
Space group P2_1 (No. 4), 58 atoms in the conventional cell
Cell: a = 8.261 Å, b = 12.158 Å, c = 8.276 Å, β = 105.29 °
V ×2 at 0.7531 0.4996 0.2443; neighbours 6 O at 1.98–2.01 Å
V ×2 at 0.8509 0.7516 0.8537; neighbours 4 O at 1.87–1.89 Å
V ×2 at 0.7103 0.0009 0.2910; neighbours 6 O at 1.84–1.94 Å
P ×2 at 0.8502 0.7633 0.2582; neighbours 4 O at 1.49–1.62 Å
P ×2 at 0.9010 0.4283 0.6410; neighbours 4 O at 1.48–1.59 Å
P ×2 at 0.7429 0.2361 0.1454; neighbours 4 O at 1.49–1.62 Å
P ×2 at 0.8274 0.9757 0.6953; neighbours 4 O at 1.49–1.61 Å
P ×2 at 0.6896 0.5266 0.8221; neighbours 4 O at 1.48–1.60 Å
P ×2 at 0.6353 0.0689 0.9013; neighbours 4 O at 1.48–1.58 Å
O ×2 at 0.9875 0.4573 0.2593; neighbours 1 P at 1.49 Å, 1 V at 1.98 Å
O ×2 at 0.9253 0.2261 0.1438; neighbours 1 P at 1.52 Å, 1 V at 1.87 Å
O ×2 at 0.9478 0.0029 0.3128; neighbours 1 P at 1.51 Å, 1 V at 1.92 Å
O ×2 at 0.8381 0.7748 0.0727; neighbours 1 P at 1.52 Å, 1 V at 1.87 Å
O ×2 at 0.9618 0.3051 0.6487; neighbours 2 P at 1.58–1.62 Å
O ×2 at 0.8403 0.6480 0.3161; neighbours 1 P at 1.49 Å, 1 V at 1.98 Å
O ×2 at 0.7194 0.5433 0.0052; neighbours 1 P at 1.48 Å, 1 V at 2.00 Å
O ×2 at 0.7754 0.4504 0.4810; neighbours 1 P at 1.48 Å, 1 V at 2.01 Å
O ×2 at 0.6716 0.9927 0.0494; neighbours 1 P at 1.50 Å, 1 V at 1.94 Å
O ×2 at 0.6831 0.3505 0.1583; neighbours 1 P at 1.49 Å, 1 V at 1.98 Å
O ×2 at 0.7347 0.8422 0.3150; neighbours 1 P at 1.51 Å, 1 V at 1.94 Å
O ×2 at 0.8148 0.4331 0.7910; neighbours 2 P at 1.59–1.60 Å
O ×2 at 0.7016 0.1579 0.2719; neighbours 1 P at 1.52 Å, 1 V at 1.92 Å
O ×2 at 0.7519 0.0235 0.5252; neighbours 1 P at 1.50 Å, 1 V at 1.90 Å
O ×2 at 0.7911 0.0658 0.8238; neighbours 2 P at 1.58–1.61 Å
O ×2 at 0.7394 0.8704 0.7265; neighbours 1 P at 1.53 Å, 1 V at 1.88 Å
O ×2 at 0.7298 0.6306 0.7381; neighbours 1 P at 1.52 Å, 1 V at 1.89 Å
O ×2 at 0.5209 0.5482 0.2324; neighbours 1 P at 1.48 Å, 1 V at 1.99 Å
O ×2 at 0.4836 0.9841 0.2669; neighbours 1 P at 1.52 Å, 1 V at 1.84 Å
O ×2 at 0.6382 0.1921 0.9633; neighbours 2 P at 1.58–1.62 Å
Volume 400.9 Å³ per formula unit, formation energy -2.471 eV/atom

CeAg3
Space group P6_3/mmc (No. 194), 8 atoms in the conventional cell
Cell: a = 6.539 Å, c = 4.794 Å
Ce ×2 at 0.3333 0.6667 0.7500; neighbours 12 Ag at 3.20–3.28 Å, 8 Ce at 4.47–4.79 Å
Ag ×6 at 0.1460 0.2921 0.2500; neighbours 6 Ag at 2.86–2.91 Å, 4 Ce at 3.20–3.28 Å
Volume 88.8 Å³ per formula unit, formation energy -0.139 eV/atom
Same arrangement of atoms: NdHg3, AcAg3, PaAl3

Zr3W5
Space group I4/mcm (No. 140), 32 atoms in the conventional cell
Cell: a = 10.588 Å, c = 5.260 Å
Zr ×8 at 0.1871 0.6871 0.5000; neighbours 10 W at 2.68–3.09 Å, 6 Zr at 3.24–4.08 Å
Zr ×4 at 0.5000 0.5000 0.7500; neighbours 10 Zr at 2.63–4.08 Å, 8 W at 3.09 Å
W ×16 at 0.0595 0.2571 0.5000; neighbours 6 Zr at 2.68–3.09 Å, 9 W at 2.75–3.96 Å
W ×4 at 0.0000 0.5000 0.2500; neighbours 10 W at 2.63–2.96 Å, 4 Zr at 3.09 Å
Volume 147.4 Å³ per formula unit, formation energy 0.486 eV/atom